Relaxed crystal structures (calculated, ±0.03 eV/atom)

### HgSO5
Space group Pnma (No. 62), 28 atoms in the conventional cell
Cell: a = 7.410 Å, b = 5.170 Å, c = 9.316 Å
Hg ×4 at 0.3651 0.7500 0.3149; neighbours 6 O at 2.30–2.62 Å
S ×4 at 0.8913 0.7500 0.8541; neighbours 4 O at 1.46–1.49 Å
O ×4 at 0.0662 0.7500 0.9263; neighbours 1 S at 1.46 Å
O ×4 at 0.7415 0.7500 0.9592; neighbours 1 S at 1.48 Å, 1 Hg at 2.30 Å
O ×8 at 0.6201 0.0146 0.2617; neighbours 1 S at 1.49 Å, 2 Hg at 2.38 Å
O ×4 at 0.3933 0.7500 0.0342; neighbours 1 Hg at 2.62 Å
Volume 89.2 Å³ per formula unit, formation energy -0.653 eV/atom

---

### Hg3S2O11
Space group P-1 (No. 2), 32 atoms in the conventional cell
Cell: a = 4.946 Å, b = 6.554 Å, c = 14.488 Å, α = 94.02 °, β = 94.26 °, γ = 97.78 °
Hg ×1 at 0.5000 0.5000 0.5000; neighbours 4 O at 2.03–2.63 Å
Hg ×1 at 0.0000 0.0000 0.0000; neighbours 2 O at 2.00 Å
Hg ×2 at 0.2730 0.8946 0.6283; neighbours 4 O at 2.01–2.62 Å
Hg ×2 at 0.7249 0.6386 0.7434; neighbours 4 O at 2.13–2.35 Å
S ×2 at 0.9118 0.2484 0.6215; neighbours 4 O at 1.46–1.52 Å
S ×2 at 0.3018 0.6861 0.8941; neighbours 4 O at 1.42–1.53 Å
O ×2 at 0.6033 0.7218 0.8805; neighbours 1 S at 1.51 Å, 1 Hg at 2.17 Å
O ×2 at 0.9938 0.0713 0.6741; neighbours 1 S at 1.52 Å, 1 Hg at 2.04 Å
O ×2 at 0.1538 0.7772 0.8186; neighbours 1 S at 1.48 Å, 1 Hg at 2.35 Å
O ×2 at 0.0310 0.4437 0.6753; neighbours 1 S at 1.48 Å, 1 Hg at 2.34 Å
O ×2 at 0.6116 0.2282 0.6173; neighbours 1 S at 1.47 Å, 2 Hg at 2.59–2.63 Å
O ×2 at 0.2903 0.8198 0.9840; neighbours 1 S at 1.53 Å, 1 Hg at 2.00 Å
O ×2 at 0.0126 0.2389 0.5293; neighbours 1 S at 1.46 Å, 1 Hg at 2.62 Å
O ×2 at 0.2043 0.4749 0.9041; neighbours 1 S at 1.42 Å
O ×2 at 0.5668 0.7139 0.6109; neighbours 3 Hg at 2.01–2.13 Å
O ×2 at 0.4790 0.1511 0.8191; neighbours 1 O at 1.21 Å
O ×2 at 0.6977 0.2602 0.8292; neighbours 1 O at 1.21 Å
Volume 231.3 Å³ per formula unit, formation energy -0.937 eV/atom

---

### HgSO4
Space group Pmn2_1 (No. 31), 12 atoms in the conventional cell
Cell: a = 6.555 Å, b = 4.740 Å, c = 4.793 Å
Hg ×2 at 0.5000 0.8277 0.7517; neighbours 7 O at 2.22–2.75 Å
S ×2 at 0.5000 0.3268 0.2387; neighbours 4 O at 1.47–1.48 Å
O ×4 at 0.8212 0.8101 0.6051; neighbours 1 S at 1.48 Å, 2 Hg at 2.22–2.68 Å
O ×2 at 0.0000 0.3673 0.6847; neighbours 1 S at 1.47 Å, 1 Hg at 2.27 Å
O ×2 at 0.0000 0.7123 0.0426; neighbours 1 S at 1.47 Å, 2 Hg at 2.40–2.75 Å
Volume 74.5 Å³ per formula unit, formation energy -1.238 eV/atom